# Crystal structure (computed, machine-learned potential, ±5 kJ/mol per atom)

SrIrIn4
Space group Pmma (No. 51), 12 atoms in the conventional cell
Cell: a = 8.554 Å, b = 4.306 Å, c = 7.601 Å
Sr ×2 at 0.2500 0.5000 0.6088; neighbours 1 Ir at 3.17 Å, 12 In at 3.33–3.66 Å, 4 Sr at 4.31–4.59 Å
In ×4 at 0.9336 0.0000 0.6891; neighbours 2 Ir at 2.81 Å, 6 In at 3.09–3.32 Å, 4 Sr at 3.50 Å
In ×2 at 0.7500 0.0000 0.0572; neighbours 2 Ir at 2.87 Å, 8 In at 3.07–3.32 Å, 2 Sr at 3.33 Å
In ×2 at 0.0000 0.5000 0.0000; neighbours 2 Ir at 2.59 Å, 8 In at 3.07–3.25 Å, 2 Sr at 3.66 Å
Ir ×2 at 0.7500 0.5000 0.8082; neighbours 8 In at 2.59–2.87 Å, 1 Sr at 3.17 Å
Volume 140.0 Å³ per formula unit, formation energy -257 kJ/mol

# Crystal structure (±0.05 eV/atom)

TbIrIn
Space group P-62m (No. 189), 9 atoms in the conventional cell
Cell: a = 7.395 Å, c = 3.950 Å
Tb ×3 at 0.4076 0.4076 0.5000; neighbours 5 Ir at 2.99–3.01 Å, 6 In at 3.18–3.30 Å, 6 Tb at 3.88–3.95 Å
In ×3 at 0.0000 0.2550 0.0000; neighbours 4 Ir at 2.73–2.80 Å, 6 Tb at 3.18–3.30 Å, 2 In at 3.27 Å
Ir ×1 at 0.0000 0.0000 0.5000; neighbours 6 In at 2.73 Å, 3 Tb at 3.01 Å
Ir ×2 at 0.3333 0.6667 0.0000; neighbours 3 In at 2.80 Å, 6 Tb at 2.99 Å
Volume 62.4 Å³ per formula unit, formation energy -0.758 eV/atom
Same arrangement of atoms: PrPtIn, HoAuIn, GdPtSn, MgYAu